Crystal structures (calculated, machine-learned potential, ±0.7 kcal/mol per atom)

CuSbO4
Space group Pbca (No. 61), 48 atoms in the conventional cell
Cell: a = 6.193 Å, b = 7.867 Å, c = 10.417 Å
Cu ×8 at 0.4039 0.4731 0.8609; neighbours 4 O at 1.82–1.84 Å
Sb ×8 at 0.6341 0.1367 0.9139; neighbours 7 O at 1.93–2.42 Å
O ×8 at 0.6930 0.0686 0.3557; neighbours 1 Cu at 1.82 Å, 2 Sb at 2.03–2.42 Å
O ×8 at 0.5887 0.8036 0.5169; neighbours 1 Cu at 1.84 Å, 2 Sb at 2.04–2.08 Å
O ×8 at 0.6185 0.4737 0.5893; neighbours 1 Cu at 1.84 Å, 2 Sb at 2.02 Å
O ×8 at 0.9152 0.6695 0.7327; neighbours 1 Cu at 1.83 Å, 1 Sb at 1.93 Å
Volume 63.4 Å³ per formula unit, formation energy -130 kcal/mol

Li2Mg2Si4O11
Space group P-1 (No. 2), 38 atoms in the conventional cell
Cell: a = 6.857 Å, b = 7.368 Å, c = 8.610 Å, α = 99.32 °, β = 101.14 °, γ = 104.88 °
Li ×2 at 0.6086 0.7914 0.1954; neighbours 4 O at 2.00–2.22 Å
Li ×2 at 0.1402 0.7528 0.1539; neighbours 5 O at 1.91–2.25 Å
Mg ×2 at 0.1178 0.3811 0.6094; neighbours 6 O at 1.97–2.26 Å
Mg ×2 at 0.3691 0.6188 0.3990; neighbours 6 O at 2.01–2.40 Å
Si ×2 at 0.7613 0.6073 0.9693; neighbours 4 O at 1.58–1.66 Å
Si ×2 at 0.9576 0.2234 0.2326; neighbours 4 O at 1.60–1.63 Å
Si ×2 at 0.5195 0.2235 0.2243; neighbours 4 O at 1.60–1.63 Å
Si ×2 at 0.2316 0.0243 0.4068; neighbours 4 O at 1.60–1.66 Å
O ×2 at 0.3222 0.5954 0.1585; neighbours 1 Si at 1.60 Å, 2 Li at 1.91–2.05 Å, 1 Mg at 2.01 Å
O ×2 at 0.9762 0.7418 0.9343; neighbours 2 Si at 1.63–1.66 Å, 1 Li at 1.98 Å
O ×2 at 0.3990 0.2617 0.0568; neighbours 2 Si at 1.62–1.65 Å, 1 Li at 2.13 Å
O ×2 at 0.4162 0.5898 0.6307; neighbours 1 Si at 1.60 Å, 3 Mg at 2.01–2.40 Å
O ×2 at 0.0633 0.4150 0.3728; neighbours 1 Si at 1.60 Å, 3 Mg at 2.07–2.19 Å
O ×2 at 0.9822 0.9549 0.7038; neighbours 2 Si at 1.62–1.64 Å
O ×2 at 0.2927 0.8506 0.8197; neighbours 2 Si at 1.61 Å
O ×2 at 0.6743 0.8046 0.4346; neighbours 1 Si at 1.60 Å, 1 Li at 2.00 Å, 2 Mg at 2.12–2.26 Å
O ×2 at 0.1836 0.8043 0.4200; neighbours 1 Si at 1.60 Å, 2 Mg at 2.10 Å, 1 Li at 2.21 Å
O ×2 at 0.3783 0.0383 0.2743; neighbours 2 Si at 1.63–1.66 Å, 1 Li at 2.25 Å
O ×2 at 0.1806 0.3854 0.8429; neighbours 1 Si at 1.58 Å, 1 Mg at 1.97 Å, 2 Li at 2.18–2.22 Å
Volume 201.1 Å³ per formula unit, formation energy -1356 kcal/mol